# Cu2H3NO6 polymorphs (calculated, ±8 kJ/mol)

1) P2_12_12_1, 115.5 Å³ per formula unit, energy above the lowest 0.0 kJ/mol; a = 5.576 Å, b = 6.030 Å, c = 13.734 Å
   Cu: 6 O at 1.92–2.47 Å
   H: 1 O at 0.97 Å
   N: 3 O at 1.24–1.27 Å
   O: 0 to 1 N at 1.24–1.27 Å, 0 to 3 Cu at 1.92–2.47 Å, 0 to 1 H at 0.97 Å

2) P2_1, 116.0 Å³ per formula unit, energy above the lowest 275.5 kJ/mol; a = 5.499 Å, b = 5.656 Å, c = 7.600 Å, β = 101.1 °
   Cu: 4 O at 1.80–1.87 Å
   H: 0 to 1 O at 0.97 Å, 0 to 1 N at 1.07 Å
   N: 1 H at 1.07 Å, 2 O at 1.21–1.23 Å
   O: 0 to 3 Cu at 1.80–1.87 Å, 0 to 1 N at 1.21–1.23 Å, 0 to 2 H at 0.97 Å

3) P2_1, 121.7 Å³ per formula unit, energy above the lowest 267.1 kJ/mol; a = 5.373 Å, b = 5.642 Å, c = 8.380 Å, β = 106.6 °
   Cu: 4 O at 1.81–1.86 Å
   H: 0 to 1 O at 0.97 Å, 0 to 1 N at 1.07 Å
   N: 1 H at 1.07 Å, 2 O at 1.21–1.23 Å
   O: 0 to 3 Cu at 1.81–1.86 Å, 0 to 1 N at 1.21–1.23 Å, 0 to 2 H at 0.97 Å